# Relaxed crystal structures (calculated, ±0.04 eV/atom)

### Cs3TmO3
Space group P2_1/c (No. 14), 28 atoms in the conventional cell
Cell: a = 8.052 Å, b = 7.463 Å, c = 12.058 Å, β = 94.72 °
Cs ×4 at 0.6477 0.8398 0.5755; neighbours 5 O at 2.88–3.99 Å
Cs ×4 at 0.0566 0.1209 0.6583; neighbours 7 O at 2.92–3.88 Å
Cs ×4 at 0.6189 0.3186 0.6893; neighbours 5 O at 2.82–3.41 Å
Tm ×4 at 0.1556 0.5889 0.5702; neighbours 4 O at 2.07–2.17 Å
O ×4 at 0.2483 0.8473 0.5513; neighbours 1 Tm at 2.09 Å, 6 Cs at 2.92–3.41 Å
O ×4 at 0.8911 0.5515 0.5862; neighbours 2 Tm at 2.16 Å, 5 Cs at 2.91–3.88 Å
O ×4 at 0.2910 0.4500 0.6961; neighbours 1 Tm at 2.07 Å, 6 Cs at 2.82–3.99 Å
Volume 180.5 Å³ per formula unit, formation energy -2.212 eV/atom

---

### CsTmW2O8
Space group P-3m1 (No. 164), 12 atoms in the conventional cell
Cell: a = 5.973 Å, c = 8.043 Å
Cs ×1 at 0.0000 0.0000 0.5000; neighbours 12 O at 3.20–3.47 Å
Tm ×1 at 0.0000 0.0000 0.0000; neighbours 6 O at 2.21 Å
W ×2 at 0.3333 0.6667 0.7619; neighbours 4 O at 1.74–1.79 Å
O ×6 at 0.1694 0.8306 0.8325; neighbours 1 W at 1.79 Å, 1 Tm at 2.21 Å, 1 Cs at 3.20 Å
O ×2 at 0.3333 0.6667 0.5459; neighbours 1 W at 1.74 Å, 3 Cs at 3.47 Å
Volume 248.5 Å³ per formula unit, formation energy -2.672 eV/atom

---

### CsU2O6
Space group P-1 (No. 2), 72 atoms in the conventional cell
Cell: a = 10.911 Å, b = 10.913 Å, c = 10.921 Å, α = 89.16 °, β = 89.18 °, γ = 89.47 °
Cs ×2 at 0.8732 0.3705 0.3890; neighbours 14 O at 3.26–4.03 Å
Cs ×2 at 0.8537 0.8532 0.8521; neighbours 12 O at 3.05–3.70 Å
Cs ×2 at 0.3719 0.3862 0.8707; neighbours 14 O at 3.23–3.96 Å
Cs ×2 at 0.3878 0.8737 0.3739; neighbours 14 O at 3.24–4.02 Å
U ×2 at 0.7866 0.9998 0.2538; neighbours 7 O at 1.93–2.42 Å
U ×2 at 0.2359 0.2590 0.5078; neighbours 6 O at 1.96–2.28 Å
U ×2 at 0.2520 0.7881 0.0001; neighbours 7 O at 1.93–2.43 Å
U ×2 at 0.4933 0.7631 0.7400; neighbours 6 O at 1.94–2.28 Å
U ×2 at 0.2591 0.5087 0.2372; neighbours 6 O at 1.94–2.27 Å
U ×1 at 0.0000 0.5000 0.0000; neighbours 6 O at 1.93–2.17 Å
U ×2 at 0.0023 0.2532 0.7866; neighbours 7 O at 1.93–2.44 Å
U ×1 at 0.0000 0.0000 0.5000; neighbours 6 O at 1.96–2.17 Å
U ×1 at 0.5000 0.0000 0.0000; neighbours 6 O at 1.94–2.16 Å
U ×1 at 0.5000 0.5000 0.5000; neighbours 6 O at 2.06–2.15 Å
O ×2 at 0.1513 0.4293 0.1076; neighbours 2 U at 2.06–2.17 Å, 2 Cs at 3.11–3.54 Å
O ×2 at 0.0828 0.4490 0.8514; neighbours 2 U at 1.93–2.44 Å, 2 Cs at 3.23–3.29 Å
O ×2 at 0.1359 0.1687 0.8672; neighbours 2 U at 1.93–2.42 Å, 2 Cs at 3.07–3.52 Å
O ×2 at 0.8832 0.6717 0.3753; neighbours 2 U at 1.96–2.30 Å, 3 Cs at 3.29–3.96 Å
O ×2 at 0.6603 0.2982 0.1302; neighbours 2 U at 1.95–2.28 Å, 2 Cs at 3.46–3.78 Å
O ×2 at 0.4005 0.3649 0.1865; neighbours 2 U at 1.97–2.26 Å, 3 Cs at 3.47–3.74 Å
O ×2 at 0.8698 0.3386 0.7013; neighbours 2 U at 1.95–2.27 Å, 2 Cs at 3.42–3.77 Å
O ×2 at 0.8342 0.1319 0.8674; neighbours 2 U at 1.93–2.42 Å, 2 Cs at 3.05–3.61 Å
O ×2 at 0.9760 0.9185 0.3216; neighbours 3 U at 2.17–2.37 Å, 1 Cs at 3.62 Å
O ×2 at 0.5718 0.8907 0.8514; neighbours 2 U at 2.06–2.16 Å, 2 Cs at 3.10–3.56 Å
O ×2 at 0.9201 0.3228 0.9776; neighbours 3 U at 2.15–2.39 Å, 1 Cs at 3.63 Å
O ×2 at 0.8670 0.1335 0.1681; neighbours 2 U at 1.93–2.41 Å, 2 Cs at 3.06–3.56 Å
O ×2 at 0.1847 0.4011 0.3633; neighbours 2 U at 1.97–2.27 Å, 3 Cs at 3.42–3.75 Å
O ×2 at 0.6200 0.4264 0.6380; neighbours 2 U at 2.05–2.15 Å, 3 Cs at 3.28–3.90 Å
O ×2 at 0.8469 0.0783 0.4468; neighbours 2 U at 1.96–2.39 Å, 2 Cs at 3.24 Å
O ×2 at 0.0996 0.1497 0.4274; neighbours 2 U at 2.11 Å, 2 Cs at 3.09–3.46 Å
O ×2 at 0.6328 0.6139 0.4279; neighbours 2 U at 2.06–2.14 Å, 3 Cs at 3.26–3.92 Å
O ×2 at 0.3014 0.1317 0.6612; neighbours 2 U at 1.95–2.28 Å, 2 Cs at 3.41–3.72 Å
O ×2 at 0.3232 0.9777 0.9192; neighbours 3 U at 2.15–2.37 Å, 1 Cs at 3.65 Å
O ×2 at 0.4272 0.6401 0.6176; neighbours 2 U at 2.05–2.15 Å, 3 Cs at 3.28–3.93 Å
O ×2 at 0.6191 0.1147 0.3256; neighbours 2 U at 1.94–2.34 Å, 3 Cs at 3.29–4.03 Å
O ×2 at 0.6737 0.3778 0.8835; neighbours 2 U at 1.94–2.34 Å, 3 Cs at 3.30–4.02 Å
O ×2 at 0.4460 0.8517 0.0836; neighbours 2 U at 1.94–2.43 Å, 2 Cs at 3.24–3.29 Å
O ×2 at 0.3625 0.1844 0.3967; neighbours 2 U at 2.00–2.23 Å, 3 Cs at 3.41–3.77 Å
Volume 162.5 Å³ per formula unit, formation energy -3.262 eV/atom

---

### CsU2O6
Space group P-1 (No. 2), 18 atoms in the conventional cell
Cell: a = 7.847 Å, b = 7.881 Å, c = 7.883 Å, α = 89.99 °, β = 60.16 °, γ = 60.15 °
Cs ×2 at 0.7479 0.3757 0.6284; neighbours 18 O at 3.41–4.05 Å
U ×1 at 0.0000 0.5000 0.0000; neighbours 6 O at 2.02–2.16 Å
U ×1 at 0.5000 0.0000 0.0000; neighbours 6 O at 2.04–2.19 Å
U ×1 at 0.5000 0.0000 0.5000; neighbours 6 O at 2.02–2.19 Å
U ×1 at 0.0000 0.0000 0.0000; neighbours 6 O at 2.05–2.18 Å
O ×2 at 0.7402 0.6926 0.9351; neighbours 2 U at 2.04–2.16 Å, 3 Cs at 3.43–4.03 Å
O ×2 at 0.2676 0.9258 0.6748; neighbours 2 U at 2.03–2.18 Å, 3 Cs at 3.46–4.05 Å
O ×2 at 0.7648 0.6741 0.3024; neighbours 2 U at 2.02–2.19 Å, 3 Cs at 3.48–4.00 Å
O ×2 at 0.3668 0.0665 0.3279; neighbours 2 U at 2.02–2.19 Å, 3 Cs at 3.45–4.00 Å
O ×2 at 0.1322 0.6776 0.9361; neighbours 2 U at 2.05–2.15 Å, 3 Cs at 3.43–4.04 Å
O ×2 at 0.7617 0.0627 0.9270; neighbours 2 U at 2.05–2.15 Å, 3 Cs at 3.41–4.04 Å
Volume 173.2 Å³ per formula unit, formation energy -3.242 eV/atom

---

# Relaxed crystal structures (±0.03 eV/atom)

### CsW3O9
Space group P6/mmm (No. 191), 13 atoms in the conventional cell
Cell: a = 7.378 Å, c = 3.803 Å
Cs ×1 at 0.0000 0.0000 0.0000; neighbours 18 O at 3.30–3.69 Å
W ×3 at 0.5000 0.5000 0.5000; neighbours 6 O at 1.90 Å
O ×3 at 0.5000 0.5000 0.0000; neighbours 2 W at 1.90 Å, 2 Cs at 3.69 Å
O ×6 at 0.2113 0.4226 0.5000; neighbours 2 W at 1.91 Å, 2 Cs at 3.30 Å
Volume 179.3 Å³ per formula unit, formation energy -2.296 eV/atom

---

### Cs2WO4
Space group C2/m (No. 12), 28 atoms in the conventional cell
Cell: a = 13.362 Å, b = 6.424 Å, c = 8.209 Å, β = 116.08 °
Cs ×4 at 0.5132 0.0000 0.7421; neighbours 8 O at 3.02–3.37 Å
Cs ×4 at 0.6555 0.5000 0.2411; neighbours 8 O at 2.98–3.38 Å
W ×4 at 0.6731 0.5000 0.7184; neighbours 4 O at 1.78 Å
O ×4 at 0.5932 0.5000 0.8446; neighbours 1 W at 1.78 Å, 4 Cs at 2.98–3.37 Å
O ×4 at 0.6809 0.0000 0.1357; neighbours 1 W at 1.79 Å, 4 Cs at 3.02–3.38 Å
O ×8 at 0.8583 0.2267 0.4200; neighbours 1 W at 1.78 Å, 4 Cs at 3.01–3.22 Å
Volume 158.2 Å³ per formula unit, formation energy -2.351 eV/atom